PtZ2, Z = P, Sb and Bi, space group Pa-3 (No. 205) (calculated, machine-learned potential, ±0.05 eV/atom)

compound,a (Å),shortest distance from Z (Å),formation energy from the elements (eV/atom)
PtP2,5.684,2.18,-0.736
PtSb2,6.427,2.66,-0.541
PtBi2,6.680,2.76,-0.222

---

QPt, Q = Th, U, Np and Pu, space group Cmcm (No. 63) (±0.07 eV per atom)

compound  a (Å)  b (Å)   c (Å)  volume per formula unit (Å³)  Q–Pt distance (Å)  formation energy from the elements (eV per formula unit)
ThPt      3.895  11.078  4.454  48.1                          3.00               -2.33
UPt       3.825  10.735  4.303  44.2                          2.90               -1.37
NpPt      3.849  10.733  4.315  44.6                          2.91               -1.47
PuPt      3.879  10.739  4.289  44.7                          2.93               -1.83

---

A4Pt, A = Pr, Tb, Er and Tm, space group Fd-3m (No. 227) (±0.05 eV per atom)

compound  a (Å)   volume per formula unit (Å³)  A–Pt distance (Å)  energy of formation (eV per formula unit)
Pr4Pt     11.112  171.5                         2.70               0.09
Tb4Pt     10.892  161.5                         2.64               0.16
Er4Pt     10.778  156.5                         2.61               0.12
Tm4Pt     10.756  155.5                         2.61               0.10

---

Pt3A, A = Al, Ga and In, space group Pm-3m (No. 221)

Pt3Al: a 3.864 Å; A–Pt distance 2.73 Å; energy of formation -2.70 eV per formula unit. Pt3Ga: a 3.881 Å; A–Pt distance 2.74 Å; energy of formation -1.84 eV per formula unit. Pt3In: a 3.978 Å; A–Pt distance 2.81 Å; energy of formation -1.65 eV per formula unit.

---

ZPt, Z = Pr, Nd, Sm, Gd, Tb, Dy, Ho, Er, Tm, Yb and Lu, space group Pnma (No. 62) (±0.05 eV/atom)

compound  a (Å)  b (Å)  c (Å)  formation energy (eV/atom)
PrPt      7.315  4.501  5.717  -1.123
NdPt      7.263  4.483  5.694  -1.135
SmPt      7.175  4.454  5.644  -1.158
GdPt      7.103  4.452  5.610  -1.169
TbPt      7.012  4.456  5.568  -1.205
DyPt      6.962  4.445  5.543  -1.230
HoPt      6.911  4.447  5.517  -1.245
ErPt      6.879  4.438  5.501  -1.256
TmPt      6.842  4.434  5.484  -1.252
YbPt      6.931  4.370  5.524  -0.945
LuPt      6.767  4.414  5.449  -1.258

---

Polymorphs of AgPtO2 (±3 kJ/mol)

A) P2/m, 53.2 Å³ per formula unit, energy above the lowest 0.0 kJ/mol; a = 6.179 Å, b = 3.071 Å, c = 6.325 Å, β = 117.6 °
   Ag (0.000, 0.000, 0.000): 2 O at 2.12 Å
   Ag (0.000, 0.000, 0.500): 2 O at 2.18 Å
   Pt (0.500, 0.500, 0.500): 6 O at 2.01 Å
   Pt (0.500, 0.000, 0.000): 4 O at 2.02 Å
   O (0.267, 0.000, 0.364): 2 Pt at 2.01 Å, 2 Ag at 2.12–2.18 Å
   O (0.591, 0.500, 0.233): 3 Pt at 2.01 Å

B) C2/m, 51.6 Å³ per formula unit, energy above the lowest 16.9 kJ/mol; a = 10.528 Å, b = 3.061 Å, c = 6.428 Å, β = 94.4 °
   Ag (0.862, 0.500, 0.551): 3 O at 2.13–2.45 Å
   Pt (0.884, 0.000, 0.055): 5 O at 2.00–2.20 Å
   O (0.816, 0.500, 0.870): 3 Pt at 2.03–2.20 Å, 1 Ag at 2.14 Å
   O (0.570, 0.000, 0.753): 2 Pt at 2.00 Å, 2 Ag at 2.13–2.45 Å